Crystal structures (calculated, ±3 kJ/mol per atom)

Li3Mn4B4O12
Space group P1 (No. 1), 69 atoms in the conventional cell
Cell: a = 8.914 Å, b = 8.978 Å, c = 11.231 Å, α = 68.45 °, β = 67.87 °, γ = 60.47 °
Li: neighbours 4 to 5 O at 1.83–2.43 Å
Mn: neighbours 5 to 6 O at 1.87–2.69 Å
B: neighbours 3 O at 1.34–1.43 Å
O: neighbours 1 B at 1.34–1.43 Å, 0 to 2 Li at 1.83–2.43 Å, 1 to 3 Mn at 1.87–2.69 Å
Volume 235.3 Å³ per formula unit, formation energy -5399 kJ/mol

LiMn3B3O9
Space group P1 (No. 1), 32 atoms in the conventional cell
Cell: a = 5.270 Å, b = 7.868 Å, c = 9.045 Å, α = 74.25 °, β = 73.83 °, γ = 87.53 °
Li ×1 at 0.3594 0.9569 0.6318; neighbours 4 O at 1.88–2.09 Å
Li ×1 at 0.6769 0.2790 0.9716; neighbours 4 O at 1.90–2.07 Å
Mn ×1 at 0.1967 0.9731 0.2197; neighbours 5 O at 1.87–2.08 Å
Mn ×1 at 0.1159 0.3816 0.1222; neighbours 5 O at 1.83–2.22 Å
Mn ×1 at 0.4907 0.7079 0.4353; neighbours 5 O at 1.90–2.12 Å
Mn ×1 at 0.5344 0.3126 0.5546; neighbours 5 O at 2.01–2.27 Å
Mn ×1 at 0.8428 0.6293 0.8801; neighbours 5 O at 2.01–2.27 Å
Mn ×1 at 0.8093 0.0363 0.7815; neighbours 5 O at 1.89–2.04 Å
B ×1 at 0.7807 0.8644 0.1086; neighbours 3 O at 1.34–1.40 Å
B ×1 at 0.5628 0.4693 0.2197; neighbours 3 O at 1.35–1.39 Å
B ×1 at 0.9073 0.8275 0.5480; neighbours 3 O at 1.35–1.39 Å
B ×1 at 0.1026 0.1882 0.4509; neighbours 3 O at 1.33–1.41 Å
B ×1 at 0.4107 0.5187 0.7789; neighbours 3 O at 1.34–1.41 Å
B ×1 at 0.2325 0.1278 0.8980; neighbours 3 O at 1.36–1.42 Å
O ×1 at 0.0315 0.8547 0.1170; neighbours 1 B at 1.34 Å, 1 Mn at 1.87 Å
O ×1 at 0.3062 0.1617 0.0265; neighbours 1 B at 1.42 Å, 2 Mn at 1.92–2.22 Å, 1 Li at 2.07 Å
O ×1 at 0.7522 0.4052 0.1094; neighbours 1 B at 1.39 Å, 1 Li at 1.92 Å, 2 Mn at 1.95–2.27 Å
O ×1 at 0.5691 0.8841 0.2340; neighbours 1 B at 1.39 Å, 2 Mn at 1.91–2.08 Å
O ×1 at 0.3166 0.4953 0.2037; neighbours 1 B at 1.35 Å, 1 Mn at 1.83 Å
O ×1 at 0.6339 0.5197 0.3380; neighbours 1 B at 1.38 Å, 2 Mn at 1.94–2.13 Å
O ×1 at 0.1140 0.8055 0.4221; neighbours 1 B at 1.38 Å, 2 Mn at 1.89–2.12 Å
O ×1 at 0.0478 0.1824 0.3086; neighbours 1 B at 1.41 Å, 2 Mn at 1.92–2.06 Å
O ×1 at 0.6509 0.8311 0.5472; neighbours 1 B at 1.35 Å, 1 Li at 1.88 Å, 1 Mn at 1.94 Å
O ×1 at 0.3454 0.1629 0.4673; neighbours 1 B at 1.33 Å, 1 Li at 1.89 Å, 1 Mn at 2.01 Å
O ×1 at 0.9799 0.8515 0.6776; neighbours 1 B at 1.39 Å, 2 Mn at 1.99–2.14 Å, 1 Li at 2.09 Å
O ×1 at 0.8870 0.2023 0.5766; neighbours 1 B at 1.39 Å, 2 Mn at 1.90–2.05 Å
O ×1 at 0.3578 0.5334 0.6320; neighbours 1 B at 1.41 Å, 2 Mn at 1.90–2.13 Å
O ×1 at 0.6507 0.4754 0.7979; neighbours 1 B at 1.34 Å, 1 Li at 1.91 Å, 1 Mn at 2.01 Å
O ×1 at 0.4272 0.0837 0.7795; neighbours 1 B at 1.37 Å, 1 Li at 1.98 Å, 2 Mn at 2.04–2.27 Å
O ×1 at 0.2001 0.5331 0.9063; neighbours 1 B at 1.39 Å, 2 Mn at 1.93–2.05 Å
O ×1 at 0.7209 0.8491 0.9718; neighbours 1 B at 1.40 Å, 2 Mn at 1.89–2.12 Å
O ×1 at 0.9824 0.1611 0.8850; neighbours 1 B at 1.36 Å, 1 Li at 1.90 Å, 1 Mn at 1.93 Å
Volume 173.2 Å³ per formula unit, formation energy -3592 kJ/mol

LiMnBO3
Space group Pbca (No. 61), 48 atoms in the conventional cell
Cell: a = 5.703 Å, b = 13.002 Å, c = 5.788 Å
Li ×8 at 0.9961 0.7496 0.2676; neighbours 6 O at 1.96–2.22 Å
Mn ×8 at 0.2468 0.9331 0.4999; neighbours 7 O at 2.17–2.41 Å
B ×8 at 0.2452 0.8538 0.9990; neighbours 3 O at 1.36–1.39 Å
O ×8 at 0.0942 0.9076 0.8563; neighbours 1 B at 1.38 Å, 3 Mn at 2.17–2.41 Å, 1 Li at 2.18 Å
O ×8 at 0.8946 0.9092 0.3591; neighbours 1 B at 1.39 Å, 3 Mn at 2.19–2.35 Å, 1 Li at 2.22 Å
O ×8 at 0.2466 0.7508 0.4999; neighbours 1 B at 1.36 Å, 4 Li at 1.96–2.11 Å, 1 Mn at 2.37 Å
Volume 53.6 Å³ per formula unit, formation energy -1409 kJ/mol

Li2Mn3B3O9
Space group P1 (No. 1), 68 atoms in the conventional cell
Cell: a = 6.159 Å, b = 8.547 Å, c = 13.908 Å, α = 89.27 °, β = 89.28 °, γ = 72.29 °
Li: neighbours 4 O at 1.86–2.10 Å
Mn: neighbours 5 O at 1.89–2.32 Å
B: neighbours 3 O at 1.34–1.40 Å
O: neighbours 1 B at 1.34–1.40 Å, 0 to 2 Li at 1.86–2.10 Å, 1 to 2 Mn at 1.89–2.32 Å
Volume 174.3 Å³ per formula unit, formation energy -3913 kJ/mol


Crystal structures (±0.7 kcal/mol per atom)

### LiMn3B3O9
Space group P-1 (No. 2), 32 atoms in the conventional cell
Cell: a = 5.688 Å, b = 7.812 Å, c = 9.040 Å, α = 109.92 °, β = 105.42 °, γ = 101.25 °
Li ×2 at 0.4870 0.1747 0.9000; neighbours 4 O at 1.87–2.00 Å
Mn ×2 at 0.5722 0.8271 0.7650; neighbours 5 O at 2.02–2.22 Å
Mn ×2 at 0.7958 0.5370 0.8734; neighbours 5 O at 1.90–2.06 Å
Mn ×2 at 0.0719 0.8253 0.5085; neighbours 5 O at 1.87–2.04 Å
B ×2 at 0.4658 0.1968 0.5814; neighbours 3 O at 1.34–1.41 Å
B ×2 at 0.8821 0.1406 0.1361; neighbours 3 O at 1.34–1.40 Å
B ×2 at 0.7446 0.5010 0.2017; neighbours 3 O at 1.34–1.40 Å
O ×2 at 0.7621 0.0781 0.9692; neighbours 1 B at 1.34 Å, 1 Li at 1.92 Å, 1 Mn at 2.02 Å
O ×2 at 0.3902 0.7763 0.5146; neighbours 1 B at 1.38 Å, 2 Mn at 1.91–2.08 Å
O ×2 at 0.1201 0.2851 0.2190; neighbours 1 B at 1.40 Å, 2 Mn at 1.90–2.10 Å
O ×2 at 0.5614 0.2736 0.7505; neighbours 1 B at 1.34 Å, 1 Li at 1.87 Å, 1 Mn at 1.96 Å
O ×2 at 0.2101 0.0764 0.4909; neighbours 1 B at 1.41 Å, 2 Mn at 1.91–2.04 Å
O ×2 at 0.8920 0.5272 0.1064; neighbours 1 B at 1.39 Å, 2 Mn at 1.92–2.06 Å
O ×2 at 0.2277 0.9202 0.7639; neighbours 1 B at 1.38 Å, 1 Li at 1.97 Å, 2 Mn at 2.04–2.22 Å
O ×2 at 0.5061 0.6277 0.8868; neighbours 1 B at 1.40 Å, 2 Mn at 1.93–2.22 Å, 1 Li at 2.00 Å
O ×2 at 0.8398 0.5796 0.3707; neighbours 1 B at 1.34 Å, 1 Mn at 1.87 Å
Volume 172.7 Å³ per formula unit, formation energy -864 kcal/mol

### CuPO3
Space group P2_1/c (No. 14), 40 atoms in the conventional cell
Cell: a = 10.374 Å, b = 4.702 Å, c = 13.356 Å, β = 126.47 °
Cu ×4 at 0.3924 0.0261 0.1235; neighbours 4 O at 1.99–2.25 Å
Cu ×4 at 0.8377 0.5134 0.9897; neighbours 3 O at 1.88–2.36 Å
P ×4 at 0.2293 0.7951 0.2201; neighbours 4 O at 1.49–1.59 Å
P ×4 at 0.6957 0.7896 0.1277; neighbours 4 O at 1.46–1.61 Å
O ×4 at 0.3922 0.8021 0.2495; neighbours 1 P at 1.49 Å, 2 Cu at 1.99–2.25 Å
O ×4 at 0.5301 0.7703 0.0865; neighbours 1 P at 1.46 Å, 1 Cu at 2.14 Å
O ×4 at 0.7321 0.7421 0.0358; neighbours 1 P at 1.50 Å, 2 Cu at 1.88–2.03 Å
O ×4 at 0.7755 0.0902 0.1876; neighbours 2 P at 1.59 Å
O ×4 at 0.8135 0.5870 0.2460; neighbours 2 P at 1.59–1.61 Å
O ×4 at 0.0936 0.7196 0.0890; neighbours 1 P at 1.50 Å, 2 Cu at 1.92–2.36 Å
Volume 65.5 Å³ per formula unit, formation energy -212 kcal/mol

### Li11V4F24
Space group P-1 (No. 2), 78 atoms in the conventional cell
Cell: a = 9.656 Å, b = 9.693 Å, c = 10.933 Å, α = 63.99 °, β = 63.98 °, γ = 89.67 °
Li ×2 at 0.3743 0.1313 0.7444; neighbours 4 F at 1.83–1.90 Å
Li ×2 at 0.9295 0.1627 0.6860; neighbours 5 F at 1.88–2.21 Å
Li ×2 at 0.6146 0.8887 0.7527; neighbours 4 F at 1.84–1.90 Å
Li ×2 at 0.6979 0.6815 0.6393; neighbours 6 F at 1.87–2.16 Å
Li ×2 at 0.3578 0.5796 0.8050; neighbours 4 F at 1.84–2.03 Å
Li ×2 at 0.8703 0.6612 0.2186; neighbours 5 F at 1.84–2.13 Å
Li ×2 at 0.1837 0.6643 0.1387; neighbours 6 F at 1.88–2.15 Å
Li ×2 at 0.8212 0.7950 0.8817; neighbours 5 F at 1.89–2.18 Å
Li ×2 at 0.1752 0.6746 0.6163; neighbours 5 F at 1.89–2.28 Å
Li ×2 at 0.6201 0.3669 0.7176; neighbours 5 F at 1.84–2.12 Å
Li ×2 at 0.1337 0.8706 0.7683; neighbours 4 F at 1.83–1.91 Å
V ×1 at 0.0000 0.5000 0.5000; neighbours 6 F at 1.90–1.97 Å
V ×1 at 0.0000 0.0000 0.5000; neighbours 6 F at 1.89–1.98 Å
V ×1 at 0.5000 0.5000 0.5000; neighbours 6 F at 1.89–1.99 Å
V ×1 at 0.5000 0.0000 0.0000; neighbours 6 F at 1.77–1.89 Å
V ×1 at 0.5000 0.0000 0.5000; neighbours 6 F at 1.78–1.89 Å
V ×1 at 0.5000 0.5000 0.0000; neighbours 6 F at 1.90–1.97 Å
V ×1 at 0.0000 0.0000 0.0000; neighbours 6 F at 1.90–1.98 Å
V ×1 at 0.0000 0.5000 0.0000; neighbours 6 F at 1.90–1.98 Å
F ×2 at 0.1846 0.9929 0.8384; neighbours 2 Li at 1.83 Å, 1 V at 1.91 Å
F ×2 at 0.5111 0.0191 0.6590; neighbours 2 Li at 1.84–1.90 Å, 1 V at 1.87 Å
F ×2 at 0.8808 0.1542 0.5099; neighbours 1 V at 1.89 Å, 2 Li at 1.89–2.21 Å
F ×2 at 0.6309 0.8707 0.5031; neighbours 1 V at 1.78 Å, 1 Li at 2.11 Å
F ×2 at 0.1188 0.3430 0.5023; neighbours 2 Li at 1.87–2.04 Å, 1 V at 1.90 Å
F ×2 at 0.8062 0.8401 0.6547; neighbours 2 Li at 1.87–1.97 Å, 1 V at 1.93 Å
F ×2 at 0.0380 0.8242 0.1559; neighbours 3 Li at 1.92–2.10 Å, 1 V at 1.98 Å
F ×2 at 0.5243 0.5378 0.6552; neighbours 3 Li at 1.90–2.08 Å, 1 V at 1.99 Å
F ×2 at 0.3271 0.3229 0.6604; neighbours 2 Li at 1.83 Å, 1 V at 1.91 Å
F ×2 at 0.6778 0.9690 0.8556; neighbours 1 V at 1.89 Å, 2 Li at 1.90–2.18 Å
F ×2 at 0.1480 0.6320 0.9960; neighbours 1 Li at 1.88 Å, 1 V at 1.90 Å
F ×2 at 0.0117 0.9884 0.6806; neighbours 3 Li at 1.88–2.15 Å, 1 V at 1.98 Å
F ×2 at 0.3788 0.8668 0.9966; neighbours 1 V at 1.77 Å, 1 Li at 2.15 Å
F ×2 at 0.5047 0.6883 0.8241; neighbours 3 Li at 1.86–2.09 Å, 1 V at 1.97 Å
F ×2 at 0.8229 0.5009 0.1821; neighbours 3 Li at 1.84–2.12 Å, 1 V at 1.98 Å
F ×2 at 0.3459 0.3881 0.9924; neighbours 2 Li at 1.89–2.03 Å, 1 V at 1.90 Å
F ×2 at 0.3237 0.8270 0.6466; neighbours 1 V at 1.89 Å, 2 Li at 1.91–2.28 Å
F ×2 at 0.0104 0.3141 0.1586; neighbours 2 Li at 1.89–1.93 Å, 1 V at 1.92 Å
F ×2 at 0.5180 0.8329 0.1595; neighbours 1 V at 1.87 Å, 2 Li at 1.87–1.89 Å
F ×2 at 0.8170 0.3262 0.6765; neighbours 3 Li at 1.84–2.06 Å, 1 V at 1.97 Å
F ×2 at 0.3595 0.6346 0.4797; neighbours 1 V at 1.89 Å, 2 Li at 1.93–2.08 Å
F ×2 at 0.0314 0.4991 0.6621; neighbours 1 V at 1.92 Å, 3 Li at 1.93–2.15 Å
F ×2 at 0.6619 0.4652 0.8405; neighbours 1 V at 1.93 Å, 3 Li at 1.97–2.16 Å
F ×2 at 0.8784 0.8380 0.0108; neighbours 1 V at 1.90 Å, 2 Li at 1.92–2.13 Å
Volume 402.0 Å³ per formula unit, formation energy -2850 kcal/mol

### Li2NiSiO4
Space group Pc (No. 7), 16 atoms in the conventional cell
Cell: a = 4.832 Å, b = 5.434 Å, c = 7.782 Å, β = 128.00 °
Li ×2 at 0.2470 0.8219 0.7501; neighbours 4 O at 1.90–2.02 Å
Li ×2 at 0.4987 0.6507 0.5032; neighbours 4 O at 1.92–2.02 Å
Si ×2 at 0.0083 0.6708 0.0019; neighbours 4 O at 1.63 Å
Ni ×2 at 0.7542 0.1619 0.7621; neighbours 4 O at 1.94–1.98 Å
O ×2 at 0.9012 0.3863 0.0007; neighbours 1 Si at 1.63 Å, 1 Ni at 1.95 Å, 2 Li at 1.96 Å
O ×2 at 0.6825 0.8101 0.7812; neighbours 1 Si at 1.63 Å, 2 Li at 1.96 Å, 1 Ni at 1.96 Å
O ×2 at 0.1175 0.1822 0.7199; neighbours 1 Si at 1.64 Å, 1 Ni at 1.98 Å, 2 Li at 2.02 Å
O ×2 at 0.3496 0.3232 0.5057; neighbours 1 Si at 1.63 Å, 2 Li at 1.90–1.92 Å, 1 Ni at 1.94 Å
Volume 80.5 Å³ per formula unit, formation energy -446 kcal/mol